## Crystal structures (calculated, machine-learned potential, ±0.03 eV/atom)

LiMnO2
Space group P-1 (No. 2), 32 atoms in the conventional cell
Cell: a = 5.792 Å, b = 5.831 Å, c = 10.027 Å, α = 74.38 °, β = 73.85 °, γ = 60.80 °
Li ×2 at 0.2450 0.7487 0.7503; neighbours 6 O at 2.04–2.10 Å
Li ×1 at 0.5000 0.0000 0.0000; neighbours 6 O at 2.06–2.10 Å
Li ×1 at 0.0000 0.5000 0.5000; neighbours 6 O at 2.02–2.10 Å
Li ×1 at 0.5000 0.5000 0.0000; neighbours 6 O at 1.97–2.21 Å
Li ×1 at 0.0000 0.0000 0.5000; neighbours 6 O at 1.98–2.23 Å
Li ×2 at 0.7362 0.2381 0.7613; neighbours 6 O at 1.95–2.35 Å
Mn ×1 at 0.5000 0.5000 0.5000; neighbours 6 O at 1.96–2.17 Å
Mn ×1 at 0.0000 0.0000 0.0000; neighbours 6 O at 1.95–2.12 Å
Mn ×2 at 0.7481 0.7414 0.7519; neighbours 6 O at 2.02–2.19 Å
Mn ×2 at 0.2436 0.2487 0.7502; neighbours 6 O at 1.91–2.17 Å
Mn ×1 at 0.5000 0.0000 0.5000; neighbours 6 O at 1.90–1.93 Å
Mn ×1 at 0.0000 0.5000 0.0000; neighbours 6 O at 1.92–2.14 Å
O ×2 at 0.1606 0.1200 0.6211; neighbours 2 Mn at 1.90–1.92 Å, 4 Li at 2.10–2.33 Å
O ×2 at 0.6609 0.6255 0.1260; neighbours 2 Mn at 1.91 Å, 4 Li at 2.09–2.20 Å
O ×2 at 0.8507 0.3796 0.8725; neighbours 2 Li at 1.95–1.97 Å, 4 Mn at 2.02–2.14 Å
O ×2 at 0.3621 0.9013 0.3820; neighbours 4 Mn at 1.93–2.17 Å, 2 Li at 1.98–2.14 Å
O ×2 at 0.8827 0.8583 0.8843; neighbours 3 Mn at 1.98–2.10 Å, 3 Li at 2.05–2.10 Å
O ×2 at 0.3909 0.3507 0.3888; neighbours 3 Mn at 1.93–2.10 Å, 3 Li at 2.08–2.35 Å
O ×2 at 0.6543 0.0971 0.1267; neighbours 3 Mn at 1.95–2.17 Å, 3 Li at 2.04–2.21 Å
O ×2 at 0.1520 0.5923 0.6257; neighbours 3 Mn at 1.96–2.19 Å, 3 Li at 2.02–2.23 Å
Volume 35.0 Å³ per formula unit, formation energy -2.145 eV/atom

Li5AlO4
Space group Pmmn (No. 59), 20 atoms in the conventional cell, origin choice 2
Cell: a = 6.258 Å, b = 6.367 Å, c = 4.582 Å
Li ×8 at 0.4888 0.9477 0.2455; neighbours 4 O at 1.91–2.09 Å
Li ×2 at 0.2500 0.2500 0.2936; neighbours 4 O at 1.94–1.98 Å
Al ×2 at 0.2500 0.7500 0.7250; neighbours 4 O at 1.76 Å
O ×4 at 0.2500 0.9826 0.5154; neighbours 1 Al at 1.77 Å, 5 Li at 1.95–2.02 Å
O ×4 at 0.9866 0.2500 0.0693; neighbours 1 Al at 1.76 Å, 5 Li at 1.91–2.09 Å
Volume 91.3 Å³ per formula unit, formation energy -2.502 eV/atom

Li12FeV3C4P4O28
Space group Pm (No. 6), 52 atoms in the conventional cell
Cell: a = 8.394 Å, b = 6.444 Å, c = 9.773 Å, β = 96.49 °
Li ×1 at 0.8956 0.5000 0.4005; neighbours 4 O at 1.86–2.07 Å
Li ×1 at 0.8962 0.5000 0.9013; neighbours 4 O at 1.87–2.08 Å
Li ×2 at 0.7239 0.7274 0.1336; neighbours 5 O at 2.09–2.21 Å
Li ×2 at 0.7253 0.7260 0.6337; neighbours 5 O at 2.09–2.21 Å
Li ×2 at 0.2755 0.2317 0.3661; neighbours 5 O at 2.11–2.19 Å
Li ×2 at 0.2745 0.2298 0.8661; neighbours 5 O at 2.10–2.19 Å
Li ×1 at 0.1039 0.0000 0.0991; neighbours 4 O at 1.87–2.08 Å
Li ×1 at 0.1028 0.0000 0.5991; neighbours 4 O at 1.87–2.10 Å
V ×1 at 0.6740 0.0000 0.3950; neighbours 6 O at 2.05–2.19 Å
V ×1 at 0.6739 0.0000 0.8955; neighbours 6 O at 2.05–2.19 Å
V ×1 at 0.3264 0.5000 0.1048; neighbours 6 O at 2.05–2.19 Å
Fe ×1 at 0.3295 0.5000 0.6059; neighbours 6 O at 2.04–2.24 Å
P ×1 at 0.5913 0.5000 0.3650; neighbours 4 O at 1.52–1.55 Å
P ×1 at 0.5911 0.5000 0.8663; neighbours 4 O at 1.52–1.55 Å
P ×1 at 0.4088 0.0000 0.1343; neighbours 4 O at 1.52–1.54 Å
P ×1 at 0.4093 0.0000 0.6344; neighbours 4 O at 1.52–1.55 Å
C ×1 at 0.9623 0.0000 0.3332; neighbours 3 O at 1.28 Å
C ×1 at 0.9620 0.0000 0.8331; neighbours 3 O at 1.28 Å
C ×1 at 0.0380 0.5000 0.1665; neighbours 3 O at 1.28 Å
C ×1 at 0.0372 0.5000 0.6667; neighbours 3 O at 1.28–1.29 Å
O ×1 at 0.9321 0.0000 0.4589; neighbours 1 C at 1.28 Å, 1 Li at 1.87 Å, 1 V at 2.19 Å
O ×1 at 0.8948 0.5000 0.1994; neighbours 1 C at 1.28 Å, 3 Li at 1.97–2.10 Å
O ×1 at 0.9323 0.0000 0.9589; neighbours 1 C at 1.28 Å, 1 Li at 1.87 Å, 1 V at 2.19 Å
O ×1 at 0.8400 0.0000 0.2402; neighbours 1 C at 1.29 Å, 1 V at 2.17 Å, 2 Li at 2.21 Å
O ×1 at 0.8942 0.5000 0.7012; neighbours 1 C at 1.28 Å, 3 Li at 1.95–2.09 Å
O ×1 at 0.8394 0.0000 0.7404; neighbours 1 C at 1.29 Å, 1 V at 2.17 Å, 2 Li at 2.21 Å
O ×2 at 0.6965 0.6843 0.4193; neighbours 1 P at 1.54 Å, 1 V at 2.05 Å, 2 Li at 2.07–2.10 Å
O ×2 at 0.6962 0.6844 0.9204; neighbours 1 P at 1.54 Å, 1 V at 2.05 Å, 2 Li at 2.08 Å
O ×1 at 0.5731 0.0000 0.0830; neighbours 1 P at 1.52 Å, 1 V at 2.10 Å, 2 Li at 2.19 Å
O ×1 at 0.5692 0.5000 0.2058; neighbours 1 P at 1.55 Å, 2 Li at 2.13 Å, 1 V at 2.16 Å
O ×1 at 0.5730 0.0000 0.5826; neighbours 1 P at 1.52 Å, 1 V at 2.10 Å, 2 Li at 2.20 Å
O ×1 at 0.5689 0.5000 0.7072; neighbours 1 P at 1.55 Å, 1 Fe at 2.14 Å, 2 Li at 2.14 Å
O ×1 at 0.4318 0.0000 0.2933; neighbours 1 P at 1.54 Å, 1 V at 2.16 Å, 2 Li at 2.16 Å
O ×1 at 0.4268 0.5000 0.4154; neighbours 1 P at 1.52 Å, 1 Fe at 2.12 Å, 2 Li at 2.17 Å
O ×1 at 0.4316 0.0000 0.7933; neighbours 1 P at 1.54 Å, 2 Li at 2.16 Å, 1 V at 2.16 Å
O ×1 at 0.4267 0.5000 0.9173; neighbours 1 P at 1.52 Å, 1 V at 2.10 Å, 2 Li at 2.18 Å
O ×2 at 0.3035 0.8156 0.0803; neighbours 1 P at 1.54 Å, 1 V at 2.05 Å, 2 Li at 2.08–2.10 Å
O ×2 at 0.3047 0.1867 0.5810; neighbours 1 P at 1.55 Å, 1 Fe at 2.04 Å, 2 Li at 2.10 Å
O ×1 at 0.1603 0.5000 0.2595; neighbours 1 C at 1.29 Å, 1 V at 2.17 Å, 2 Li at 2.19 Å
O ×1 at 0.1055 0.0000 0.3005; neighbours 1 C at 1.28 Å, 3 Li at 1.97–2.11 Å
O ×1 at 0.1598 0.5000 0.7597; neighbours 1 C at 1.29 Å, 1 Fe at 2.18 Å, 2 Li at 2.19 Å
O ×1 at 0.0682 0.5000 0.0409; neighbours 1 C at 1.28 Å, 1 Li at 1.87 Å, 1 V at 2.19 Å
O ×1 at 0.1051 0.0000 0.8000; neighbours 1 C at 1.28 Å, 3 Li at 1.96–2.10 Å
O ×1 at 0.0646 0.5000 0.5409; neighbours 1 C at 1.28 Å, 1 Li at 1.86 Å, 1 Fe at 2.24 Å
Volume 525.2 Å³ per formula unit, formation energy -2.300 eV/atom

NaLi5Mn2C2P2O14
Space group P2_1 (No. 4), 52 atoms in the conventional cell
Cell: a = 8.494 Å, b = 6.535 Å, c = 9.936 Å, β = 95.78 °
Na ×2 at 0.7618 0.0141 0.6101; neighbours 7 O at 2.28–3.04 Å
Li ×2 at 0.5998 0.2433 0.8533; neighbours 4 O at 1.87–2.18 Å
Li ×2 at 0.6031 0.2605 0.3454; neighbours 4 O at 1.88–2.17 Å
Li ×2 at 0.7741 0.0263 0.1165; neighbours 5 O at 2.05–2.37 Å
Li ×2 at 0.7613 0.4680 0.1118; neighbours 5 O at 2.02–2.47 Å
Li ×2 at 0.7661 0.4855 0.6144; neighbours 5 O at 2.06–2.18 Å
Mn ×2 at 0.8411 0.7465 0.8639; neighbours 6 O at 2.09–2.37 Å
Mn ×2 at 0.8432 0.7477 0.3535; neighbours 6 O at 2.10–2.42 Å
P ×2 at 0.9045 0.2566 0.8873; neighbours 4 O at 1.53–1.55 Å
P ×2 at 0.9081 0.2499 0.3780; neighbours 4 O at 1.52–1.55 Å
C ×2 at 0.5391 0.7436 0.9145; neighbours 3 O at 1.28–1.29 Å
C ×2 at 0.5430 0.7490 0.4157; neighbours 3 O at 1.28–1.29 Å
O ×2 at 0.6035 0.2364 0.0522; neighbours 1 C at 1.29 Å, 3 Li at 1.97–2.07 Å
O ×2 at 0.5924 0.2766 0.5407; neighbours 1 C at 1.28 Å, 2 Li at 1.96–2.09 Å, 1 Na at 2.30 Å
O ×2 at 0.5673 0.7630 0.7914; neighbours 1 C at 1.28 Å, 1 Li at 1.88 Å, 1 Mn at 2.37 Å, 1 Na at 3.04 Å
O ×2 at 0.5610 0.7444 0.2898; neighbours 1 C at 1.28 Å, 1 Li at 1.87 Å, 1 Mn at 2.42 Å
O ×2 at 0.6572 0.7326 0.0071; neighbours 1 C at 1.29 Å, 2 Li at 2.16–2.37 Å, 1 Mn at 2.22 Å
O ×2 at 0.6676 0.7264 0.5007; neighbours 1 C at 1.29 Å, 1 Li at 2.06 Å, 1 Mn at 2.20 Å, 1 Na at 2.28 Å
O ×2 at 0.8136 0.0630 0.8395; neighbours 1 P at 1.53 Å, 1 Mn at 2.09 Å, 1 Li at 2.18 Å, 1 Na at 2.30 Å
O ×2 at 0.7948 0.4310 0.8318; neighbours 1 P at 1.54 Å, 2 Li at 2.09–2.18 Å, 1 Mn at 2.12 Å
O ×2 at 0.7980 0.0670 0.3381; neighbours 1 P at 1.55 Å, 2 Li at 2.09–2.21 Å, 1 Mn at 2.12 Å, 1 Na at 2.77 Å
O ×2 at 0.8148 0.4334 0.3133; neighbours 1 P at 1.54 Å, 2 Li at 2.02–2.17 Å, 1 Mn at 2.10 Å
O ×2 at 0.9222 0.2608 0.0438; neighbours 1 P at 1.55 Å, 2 Li at 2.08–2.15 Å, 1 Mn at 2.13 Å
O ×2 at 0.9302 0.7725 0.1598; neighbours 1 P at 1.53 Å, 1 Mn at 2.14 Å, 2 Li at 2.14–2.47 Å
O ×2 at 0.9289 0.2753 0.5335; neighbours 1 P at 1.55 Å, 1 Mn at 2.14 Å, 1 Li at 2.16 Å, 1 Na at 2.39 Å
O ×2 at 0.9291 0.7265 0.6710; neighbours 1 P at 1.52 Å, 1 Mn at 2.13 Å, 1 Li at 2.13 Å, 1 Na at 2.40 Å
Volume 274.4 Å³ per formula unit, formation energy -2.323 eV/atom